# Relaxed crystal structures (calculated, ±0.05 eV per atom)

### PbLa2S4
Space group I-42d (No. 122), 28 atoms in the conventional cell
Cell: a = 8.725 Å, c = 8.700 Å
La ×8 at 0.7500 0.6344 0.3750; neighbours 8 S at 2.90–3.14 Å
Pb ×4 at 0.5000 0.0000 0.2500; neighbours 8 S at 2.97–3.13 Å
S ×16 at 0.0756 0.8267 0.8059; neighbours 4 La at 2.90–3.14 Å, 2 Pb at 2.97–3.13 Å
Volume 165.6 Å³ per formula unit, formation energy -13.41 eV per formula unit
Same arrangement of atoms: PbSm2Se4, CaHo2S4, CaNd2S4, Sm2EuSe4

---

### Pb3La5S
Space group P6_3/mcm (No. 193), 18 atoms in the conventional cell
Cell: a = 9.553 Å, c = 6.993 Å
La ×6 at 0.7551 0.0000 0.2500; neighbours 2 S at 2.92 Å, 5 Pb at 3.30–3.78 Å, 6 La at 4.05–4.07 Å
La ×4 at 0.3333 0.6667 0.5000; neighbours 6 Pb at 3.41 Å, 8 La at 3.50–4.07 Å
Pb ×6 at 0.3956 0.0000 0.2500; neighbours 9 La at 3.30–3.78 Å
S ×2 at 0.0000 0.0000 0.5000; neighbours 6 La at 2.92 Å
Volume 276.3 Å³ per formula unit, formation energy -10.96 eV per formula unit

---

### Pb3La2Sn3S12
Space group Pmc2_1 (No. 26), 40 atoms in the conventional cell
Cell: a = 3.946 Å, b = 20.484 Å, c = 11.555 Å
La ×2 at 0.0000 0.0859 0.6510; neighbours 9 S at 2.90–3.52 Å
La ×2 at 0.0000 0.6060 0.8261; neighbours 7 S at 2.88–2.93 Å
Sn ×2 at 0.5000 0.7515 0.0048; neighbours 6 S at 2.51–2.64 Å
Sn ×2 at 0.5000 0.5913 0.5170; neighbours 6 S at 2.51–2.60 Å
Sn ×2 at 0.5000 0.0758 0.9946; neighbours 5 S at 2.43–2.53 Å
Pb ×2 at 0.0000 0.7606 0.4064; neighbours 8 S at 2.96–3.24 Å
Pb ×2 at 0.0000 0.5885 0.2065; neighbours 7 S at 2.89–3.16 Å
Pb ×2 at 0.0000 0.8747 0.7709; neighbours 8 S at 2.81–3.38 Å
S ×2 at 0.5000 0.6278 0.0046; neighbours 1 Sn at 2.53 Å, 2 La at 2.89 Å, 2 Pb at 3.16 Å
S ×2 at 0.5000 0.8728 0.9746; neighbours 1 Sn at 2.51 Å, 2 La at 2.96 Å, 2 Pb at 3.07 Å
S ×2 at 0.5000 0.9838 0.6839; neighbours 1 Sn at 2.50 Å, 2 La at 2.90 Å, 2 Pb at 3.15 Å
S ×2 at 0.0000 0.2400 0.6466; neighbours 2 Sn at 2.57 Å, 1 Pb at 3.00 Å, 1 La at 3.16 Å
S ×2 at 0.0000 0.7458 0.8537; neighbours 2 Sn at 2.64 Å, 1 Pb at 2.81 Å, 1 La at 2.88 Å
S ×2 at 0.0000 0.6614 0.5959; neighbours 2 Sn at 2.60 Å, 1 La at 2.89 Å, 1 Pb at 2.99 Å
S ×2 at 0.0000 0.5234 0.4334; neighbours 2 Sn at 2.60 Å, 1 La at 2.93 Å, 1 Pb at 2.94 Å
S ×2 at 0.0000 0.0139 0.9279; neighbours 2 Sn at 2.47 Å, 2 La at 3.29–3.52 Å, 1 Pb at 3.38 Å
S ×2 at 0.5000 0.6603 0.3380; neighbours 1 Sn at 2.51 Å, 4 Pb at 2.89–2.96 Å
S ×2 at 0.5000 0.5275 0.7026; neighbours 1 Sn at 2.51 Å, 2 La at 2.92 Å, 2 Pb at 3.09 Å
S ×2 at 0.5000 0.1428 0.8104; neighbours 1 Sn at 2.53 Å, 2 La at 2.94 Å, 2 Pb at 3.01 Å
S ×2 at 0.5000 0.8218 0.6006; neighbours 1 Sn at 2.43 Å, 4 Pb at 2.99–3.24 Å
Volume 467.0 Å³ per formula unit, formation energy -20.14 eV per formula unit

---

### La5Pb3Sb
Space group P6_3/mcm (No. 193), 18 atoms in the conventional cell
Cell: a = 9.802 Å, c = 6.925 Å
La ×6 at 0.0000 0.7349 0.7500; neighbours 2 Sb at 3.12 Å, 5 Pb at 3.37–3.67 Å, 10 La at 4.04–4.50 Å
La ×4 at 0.6667 0.3333 0.5000; neighbours 8 La at 3.46–4.04 Å, 6 Pb at 3.49 Å
Sb ×2 at 0.0000 0.0000 0.5000; neighbours 6 La at 3.12 Å
Pb ×6 at 0.0000 0.3888 0.7500; neighbours 9 La at 3.37–3.67 Å
Volume 288.1 Å³ per formula unit, formation energy -8.22 eV per formula unit
Same arrangement of atoms: V5BSi3, Tb5BSi3, La5BPb3, Nb5BGe3

---

### La4PbSb2
Space group I-42d (No. 122), 28 atoms in the conventional cell
Cell: a = 9.666 Å, c = 9.668 Å
La ×16 at 0.5696 0.3225 0.3060; neighbours 4 Sb at 3.20–3.49 Å, 2 Pb at 3.23–3.49 Å, 11 La at 3.69–4.64 Å
Sb ×8 at 0.7500 0.8736 0.8750; neighbours 8 La at 3.20–3.49 Å
Pb ×4 at 0.0000 0.0000 0.5000; neighbours 8 La at 3.23–3.49 Å
Volume 225.8 Å³ per formula unit, formation energy -8.00 eV per formula unit

---

### Pb3La5Se
Space group P6_3/mcm (No. 193), 18 atoms in the conventional cell
Cell: a = 9.601 Å, c = 7.064 Å
La ×6 at 0.7483 0.0000 0.2500; neighbours 2 Se at 2.99 Å, 5 Pb at 3.32–3.79 Å, 4 La at 4.06 Å
La ×4 at 0.3333 0.6667 0.5000; neighbours 6 Pb at 3.44 Å, 8 La at 3.53–4.06 Å
Pb ×6 at 0.3941 0.0000 0.2500; neighbours 9 La at 3.32–3.79 Å
Se ×2 at 0.0000 0.0000 0.5000; neighbours 6 La at 2.99 Å
Volume 282.0 Å³ per formula unit, formation energy -10.52 eV per formula unit
Same arrangement of atoms: La5Sb3Br, Ta5Si3N

---

### La2Sn3Pb3
Space group Pmmm (No. 47), 8 atoms in the conventional cell
Cell: a = 4.800 Å, b = 4.802 Å, c = 9.655 Å
La ×2 at 0.5000 0.5000 0.2455; neighbours 6 Sn at 3.37–3.44 Å, 6 Pb at 3.39–3.43 Å, 6 La at 4.74–4.91 Å
Sn ×1 at 0.0000 0.5000 0.0000; neighbours 4 La at 3.37 Å, 4 Pb at 3.39 Å, 4 Sn at 3.39 Å
Sn ×1 at 0.5000 0.0000 0.5000; neighbours 8 Pb at 3.39–3.42 Å, 4 La at 3.44 Å
Sn ×1 at 0.5000 0.0000 0.0000; neighbours 4 La at 3.37 Å, 4 Pb at 3.38 Å, 4 Sn at 3.39 Å
Pb ×2 at 0.0000 0.0000 0.2472; neighbours 6 Sn at 3.38–3.42 Å, 4 La at 3.39 Å, 2 Pb at 3.42 Å
Pb ×1 at 0.0000 0.5000 0.5000; neighbours 4 Sn at 3.39 Å, 4 Pb at 3.42 Å, 4 La at 3.43 Å
Volume 222.5 Å³ per formula unit, formation energy -4.78 eV per formula unit

---

### La2Tl3Pb3
Space group Pmmm (No. 47), 8 atoms in the conventional cell
Cell: a = 4.782 Å, b = 4.814 Å, c = 9.717 Å
La ×2 at 0.5000 0.5000 0.2513; neighbours 6 Pb at 3.39 Å, 6 Tl at 3.41–3.43 Å, 6 La at 4.78–4.88 Å
Tl ×1 at 0.0000 0.5000 0.0000; neighbours 4 Tl at 3.39 Å, 4 Pb at 3.40 Å, 4 La at 3.42 Å
Tl ×1 at 0.5000 0.0000 0.5000; neighbours 8 Pb at 3.39–3.43 Å, 4 La at 3.41 Å
Tl ×1 at 0.5000 0.0000 0.0000; neighbours 4 Pb at 3.39 Å, 4 Tl at 3.39 Å, 4 La at 3.43 Å
Pb ×2 at 0.0000 0.0000 0.2471; neighbours 6 Tl at 3.39–3.43 Å, 4 La at 3.39 Å, 2 Pb at 3.44 Å
Pb ×1 at 0.0000 0.5000 0.5000; neighbours 4 Tl at 3.39 Å, 4 La at 3.40 Å, 4 Pb at 3.44 Å
Volume 223.7 Å³ per formula unit, formation energy -4.47 eV per formula unit